# Crystal structures of MnTc2Sb (computed, machine-learned potential, ±7 meV/atom)

a) I-4m2, 61.1 Å³ per formula unit, relative energy 195 meV/atom
   Mn: 8 Tc at 2.75–2.80 Å, 4 Sb at 2.80 Å
   Tc: 4 Sb at 2.75 Å, 4 Tc at 2.80 Å, 4 Mn at 2.80 Å
   Tc: 4 Mn at 2.75 Å, 4 Sb at 2.80 Å, 4 Tc at 2.80 Å
   Sb: 8 Tc at 2.75–2.80 Å, 4 Mn at 2.80 Å
b) Fm-3m, 59.9 Å³ per formula unit, relative energy 0 meV/atom
   Mn: 8 Tc at 2.69 Å, 6 Sb at 3.10 Å
   Tc: 4 Sb at 2.69 Å, 4 Mn at 2.69 Å, 6 Tc at 3.10 Å
   Sb: 8 Tc at 2.69 Å, 6 Mn at 3.10 Å